Reactions of solids, 0 K (computed, from a machine-learned potential)

3 Na2Te + 2 ScF3 → 6 NaF + Sc2Te3   121 ± 50 kJ/mol
CaI2 + ZnBr2 → CaBr2 + ZnI2   -31 ± 4 kJ/mol

* * *

4 AlBr3 + 3 HfF4 = 4 AlF3 + 3 HfBr4
Formation energies (eV): AlBr3 −5.1544; HfF4 −20.1182; AlF3 −15.7026; HfBr4 −7.3448.
ΔE = 4×(−15.7026) + 3×(−7.3448) − 4×(−5.1544) − 3×(−20.1182) ≈ −3.87 ± 0.2 eV

Li2O + 2 KI = 2 LiI + K2O
Formation energies (eV): Li2O −6.2285; KI −3.4070; LiI −2.8201; K2O −3.6284.
ΔE = 2×(−2.8201) + 1×(−3.6284) − 1×(−6.2285) − 2×(−3.4070) ≈ 3.77 ± 0.12 eV

Li2Se + MgBr2 = 2 LiBr + MgSe
Formation energies (eV): Li2Se −4.360; MgBr2 −5.306; LiBr −3.573; MgSe −3.044.
ΔE = 2×(−3.573) + 1×(−3.044) − 1×(−4.360) − 1×(−5.306) ≈ −0.52 ± 0.18 eV

K2O + CdBr2 = 2 KBr + CdO
Formation energies (eV): K2O −3.63; CdBr2 −3.16; KBr −4.01; CdO −2.66.
ΔE = 2×(−4.01) + 1×(−2.66) − 1×(−3.63) − 1×(−3.16) = −3.89 ± 0.1 eV

2 RbF + CaCl2 = 2 RbCl + CaF2
Formation energies (eV): RbF −5.78; CaCl2 −8.30; RbCl −4.52; CaF2 −12.78.
ΔE = 2×(−4.52) + 1×(−12.78) − 2×(−5.78) − 1×(−8.30) = −1.96 ± 0.05 eV

4 NdCl3 + 3 HfF4 = 4 NdF3 + 3 HfCl4
Formation energies (eV): NdCl3 −10.754; HfF4 −20.118; NdF3 −17.610; HfCl4 −10.397.
ΔE = 4×(−17.610) + 3×(−10.397) − 4×(−10.754) − 3×(−20.118) ≈ 1.74 ± 0.2 eV

* * *

MgS + SrBr2 ⟶ MgBr2 + SrS   55 ± 11 kJ/mol
2 K3N + 3 BeI2 ⟶ 6 KI + Be3N2   −2315 ± 60 kJ/mol
Na2Se + 2 RbCl ⟶ 2 NaCl + Rb2Se   52 ± 20 kJ/mol
3 CsBr + ScF3 ⟶ 3 CsF + ScBr3   476 ± 7 kJ/mol
K2O + ZnBr2 ⟶ 2 KBr + ZnO   −456 ± 10 kJ/mol
4 ScN + 3 HfF4 ⟶ 4 ScF3 + Hf3N4   −330 ± 80 kJ/mol
3 Na2O + 2 Ag3N ⟶ 2 Na3N + 3 Ag2O   658 ± 60 kJ/mol
2 Li3N + Ga2S3 ⟶ 3 Li2S + 2 GaN   −851 ± 40 kJ/mol
3 CaO + Nd2S3 ⟶ 3 CaS + Nd2O3   −158 ± 20 kJ/mol
3 BeBr2 + Sc2O3 ⟶ 3 BeO + 2 ScBr3   −269 ± 20 kJ/mol

* * *

6 AgF + La2S3 ⟶ 3 Ag2S + 2 LaF3   -11.53 ± 0.4 eV
3 MgO + 2 NdF3 ⟶ 3 MgF2 + Nd2O3   0.22 ± 0.2 eV